Relaxed crystal structures (computed, machine-learned potential, ±0.7 kcal/mol per atom)

Li3Mn2SnO6
Space group P1 (No. 1), 12 atoms in the conventional cell
Cell: a = 3.080 Å, b = 6.080 Å, c = 6.648 Å, α = 101.64 °, β = 102.83 °, γ = 92.36 °
Li ×1; neighbours 5 O at 1.99–2.34 Å
Li ×1; neighbours 6 O at 2.03–2.40 Å
Li ×1; neighbours 6 O at 2.13–2.33 Å
Mn ×1; neighbours 6 O at 2.10–2.24 Å
Mn ×1; neighbours 6 O at 1.90–2.32 Å
Sn ×1; neighbours 6 O at 2.00–2.10 Å
O ×1; neighbours 1 Sn at 2.00 Å, 3 Li at 2.13–2.22 Å, 2 Mn at 2.21 Å
O ×1; neighbours 2 Mn at 1.98–2.32 Å, 3 Li at 2.03–2.33 Å, 1 Sn at 2.04 Å
O ×1; neighbours 3 Mn at 1.91–2.25 Å, 3 Li at 1.99–2.28 Å
O ×1; neighbours 3 Mn at 1.90–2.15 Å, 3 Li at 2.05–2.34 Å
O ×1; neighbours 2 Li at 2.02–2.40 Å, 1 Mn at 2.04 Å, 2 Sn at 2.09–2.10 Å
O ×1; neighbours 2 Sn at 2.07–2.09 Å, 3 Li at 2.11–2.33 Å, 1 Mn at 2.24 Å
Volume 118.4 Å³ per formula unit, formation energy -584 kcal/mol

Li4Mn3Sn3Te2O16
Space group Cm (No. 8), 56 atoms in the conventional cell
Cell: a = 10.669 Å, b = 6.151 Å, c = 10.196 Å, β = 90.51 °
Li ×2; neighbours 4 O at 2.01–2.23 Å
Li ×2; neighbours 4 O at 1.83–2.02 Å
Li ×2; neighbours 4 O at 1.83–1.98 Å
Li ×2; neighbours 4 O at 1.99–2.11 Å
Mn ×2; neighbours 6 O at 2.05–2.28 Å
Mn ×4; neighbours 6 O at 1.93–2.29 Å
Sn ×2; neighbours 6 O at 2.05–2.13 Å
Sn ×4; neighbours 6 O at 2.01–2.11 Å
Te ×2; neighbours 5 O at 1.89–2.41 Å
Te ×2; neighbours 5 O at 1.90–2.42 Å
O ×2; neighbours 1 Li at 1.99 Å, 2 Sn at 2.04 Å
O ×2; neighbours 1 Mn at 2.05 Å, 2 Sn at 2.07 Å, 1 Li at 2.23 Å
O ×2; neighbours 1 Li at 1.83 Å, 2 Sn at 2.06 Å, 1 Mn at 2.07 Å
O ×2; neighbours 1 Li at 1.83 Å, 2 Mn at 1.97 Å, 1 Sn at 2.13 Å
O ×2; neighbours 2 Sn at 2.01 Å, 1 Li at 2.02 Å
O ×2; neighbours 1 Te at 1.89 Å, 1 Li at 1.91 Å, 2 Mn at 2.25 Å
O ×2; neighbours 2 Mn at 1.99 Å, 1 Li at 2.10 Å, 1 Sn at 2.13 Å
O ×2; neighbours 1 Te at 1.90 Å, 1 Li at 2.01 Å, 2 Mn at 2.29 Å
O ×4; neighbours 1 Mn at 1.93 Å, 1 Li at 1.98 Å, 1 Sn at 2.05 Å, 1 Te at 2.41 Å
O ×4; neighbours 1 Te at 2.03 Å, 1 Sn at 2.11 Å, 1 Li at 2.11 Å, 1 Mn at 2.28 Å
O ×4; neighbours 1 Mn at 1.95 Å, 1 Li at 2.04 Å, 1 Sn at 2.07 Å, 1 Te at 2.42 Å
O ×4; neighbours 1 Li at 1.99 Å, 1 Te at 2.01 Å, 1 Sn at 2.09 Å, 1 Mn at 2.23 Å
Volume 334.5 Å³ per formula unit, formation energy -1208 kcal/mol

Li4Mn3Ti2Sn3O16
Space group P1 (No. 1), 28 atoms in the conventional cell
Cell: a = 5.957 Å, b = 6.077 Å, c = 9.600 Å, α = 89.25 °, β = 89.33 °, γ = 61.05 °
Li ×1; neighbours 4 O at 1.95–2.07 Å
Li ×1; neighbours 4 O at 1.77–2.06 Å
Li ×1; neighbours 4 O at 1.77–2.06 Å
Li ×1; neighbours 4 O at 1.97–2.10 Å
Ti ×1; neighbours 6 O at 1.76–2.26 Å
Ti ×1; neighbours 6 O at 1.78–2.33 Å
Mn ×1; neighbours 6 O at 1.93–2.27 Å
Mn ×1; neighbours 6 O at 2.06–2.19 Å
Mn ×1; neighbours 6 O at 1.89–2.31 Å
Sn ×1; neighbours 6 O at 2.04–2.10 Å
Sn ×1; neighbours 6 O at 2.04–2.08 Å
Sn ×1; neighbours 6 O at 2.00–2.13 Å
O ×1; neighbours 1 Ti at 1.95 Å, 1 Li at 1.98 Å, 1 Sn at 2.10 Å, 1 Mn at 2.18 Å
O ×1; neighbours 1 Li at 1.98 Å, 2 Sn at 2.05 Å, 1 Ti at 2.26 Å
O ×1; neighbours 1 Mn at 1.94 Å, 1 Li at 1.98 Å, 2 Sn at 2.05–2.08 Å
O ×1; neighbours 1 Li at 1.77 Å, 1 Mn at 1.93 Å, 2 Sn at 2.04 Å
O ×1; neighbours 1 Li at 1.77 Å, 2 Mn at 1.89–2.06 Å, 1 Sn at 2.00 Å
O ×1; neighbours 1 Mn at 1.98 Å, 1 Ti at 2.04 Å, 1 Li at 2.06 Å, 1 Sn at 2.13 Å
O ×1; neighbours 1 Mn at 1.93 Å, 1 Sn at 2.06 Å, 1 Li at 2.10 Å, 1 Ti at 2.14 Å
O ×1; neighbours 1 Li at 2.01 Å, 1 Ti at 2.03 Å, 1 Sn at 2.04 Å, 1 Mn at 2.18 Å
O ×1; neighbours 2 Sn at 2.04–2.06 Å, 1 Li at 2.06 Å, 1 Ti at 2.33 Å
O ×1; neighbours 1 Ti at 1.76 Å, 1 Li at 1.95 Å, 2 Mn at 2.17–2.31 Å
O ×1; neighbours 1 Li at 1.95 Å, 1 Ti at 1.99 Å, 1 Sn at 2.06 Å, 1 Mn at 2.18 Å
O ×1; neighbours 1 Mn at 1.96 Å, 1 Li at 2.07 Å, 1 Sn at 2.09 Å, 1 Ti at 2.11 Å
O ×1; neighbours 2 Mn at 1.90–2.09 Å, 1 Li at 1.97 Å, 1 Sn at 2.02 Å
O ×1; neighbours 1 Mn at 1.97 Å, 1 Li at 2.03 Å, 1 Ti at 2.04 Å, 1 Sn at 2.10 Å
O ×1; neighbours 1 Ti at 1.78 Å, 1 Li at 2.01 Å, 2 Mn at 2.19–2.25 Å
O ×1; neighbours 1 Ti at 1.95 Å, 1 Li at 1.96 Å, 1 Sn at 2.06 Å, 1 Mn at 2.27 Å
Volume 304.1 Å³ per formula unit, formation energy -1505 kcal/mol

Li4Mn2Ti3Sn3O16
Space group P1 (No. 1), 28 atoms in the conventional cell
Cell: a = 6.052 Å, b = 6.061 Å, c = 9.845 Å, α = 89.85 °, β = 89.87 °, γ = 60.28 °
Li ×1; neighbours 4 O at 1.97–2.07 Å
Li ×1; neighbours 4 O at 1.78–2.01 Å
Li ×1; neighbours 4 O at 1.78–1.96 Å
Li ×1; neighbours 4 O at 1.97–2.11 Å
Ti ×1; neighbours 6 O at 1.91–2.04 Å
Ti ×1; neighbours 6 O at 1.77–2.35 Å
Ti ×1; neighbours 6 O at 1.79–2.27 Å
Mn ×1; neighbours 6 O at 2.13–2.35 Å
Mn ×1; neighbours 6 O at 2.14–2.36 Å
Sn ×1; neighbours 6 O at 2.04–2.08 Å
Sn ×1; neighbours 6 O at 2.04–2.08 Å
Sn ×1; neighbours 6 O at 2.03–2.11 Å
O ×1; neighbours 1 Li at 1.96 Å, 1 Ti at 2.01 Å, 1 Sn at 2.03 Å, 1 Mn at 2.13 Å
O ×1; neighbours 1 Li at 1.97 Å, 2 Sn at 2.04 Å, 1 Mn at 2.26 Å
O ×1; neighbours 1 Ti at 2.04 Å, 1 Li at 2.07 Å, 2 Sn at 2.08 Å
O ×1; neighbours 1 Li at 1.78 Å, 1 Ti at 1.99 Å, 2 Sn at 2.07 Å
O ×1; neighbours 1 Li at 1.78 Å, 2 Ti at 1.99–2.02 Å, 1 Sn at 2.08 Å
O ×1; neighbours 1 Li at 1.91 Å, 1 Ti at 1.96 Å, 1 Sn at 2.07 Å, 1 Mn at 2.14 Å
O ×1; neighbours 1 Ti at 1.92 Å, 1 Li at 2.03 Å, 1 Sn at 2.06 Å, 1 Mn at 2.33 Å
O ×1; neighbours 1 Ti at 1.91 Å, 1 Li at 2.03 Å, 1 Sn at 2.07 Å, 1 Mn at 2.35 Å
O ×1; neighbours 1 Li at 2.01 Å, 2 Sn at 2.04 Å, 1 Mn at 2.14 Å
O ×1; neighbours 2 Ti at 1.79–2.35 Å, 1 Li at 1.91 Å, 1 Mn at 2.14 Å
O ×1; neighbours 1 Ti at 1.92 Å, 1 Li at 2.00 Å, 1 Sn at 2.07 Å, 1 Mn at 2.29 Å
O ×1; neighbours 1 Ti at 1.97 Å, 1 Li at 1.97 Å, 1 Sn at 2.03 Å, 1 Mn at 2.31 Å
O ×1; neighbours 2 Ti at 2.00–2.03 Å, 1 Sn at 2.11 Å, 1 Li at 2.11 Å
O ×1; neighbours 1 Li at 1.91 Å, 1 Ti at 2.00 Å, 1 Sn at 2.05 Å, 1 Mn at 2.14 Å
O ×1; neighbours 2 Ti at 1.77–2.27 Å, 1 Li at 2.03 Å, 1 Mn at 2.36 Å
O ×1; neighbours 1 Li at 1.92 Å, 1 Ti at 2.01 Å, 1 Sn at 2.05 Å, 1 Mn at 2.14 Å
Volume 313.7 Å³ per formula unit, formation energy -1594 kcal/mol

Li4MnSnW2O12
Space group P1 (No. 1), 20 atoms in the conventional cell
Cell: a = 5.025 Å, b = 5.338 Å, c = 7.379 Å, α = 85.17 °, β = 89.91 °, γ = 89.98 °
Li ×1; neighbours 6 O at 2.01–2.21 Å
Li ×1; neighbours 6 O at 1.98–2.24 Å
Li ×1; neighbours 6 O at 1.92–2.41 Å
Li ×1; neighbours 6 O at 1.96–2.38 Å
Mn ×1; neighbours 6 O at 1.79–2.10 Å
Sn ×1; neighbours 6 O at 1.99–2.07 Å
W ×1; neighbours 6 O at 1.82–2.04 Å
W ×1; neighbours 6 O at 1.80–2.13 Å
O ×1; neighbours 1 Mn at 1.82 Å, 2 Li at 1.98–2.10 Å, 1 W at 2.04 Å
O ×1; neighbours 1 W at 1.86 Å, 2 Li at 2.01–2.26 Å, 1 Sn at 2.06 Å
O ×1; neighbours 1 W at 1.94 Å, 2 Li at 1.99–2.21 Å, 1 Sn at 1.99 Å
O ×1; neighbours 1 W at 1.83 Å, 2 Li at 2.01–2.23 Å, 1 Mn at 2.04 Å
O ×1; neighbours 2 Li at 1.92–2.24 Å, 1 W at 1.94 Å, 1 Sn at 1.99 Å
O ×1; neighbours 1 Mn at 1.79 Å, 2 Li at 1.94–2.12 Å, 1 W at 2.13 Å
O ×1; neighbours 1 W at 1.80 Å, 2 Li at 2.04–2.38 Å, 1 Mn at 2.10 Å
O ×1; neighbours 1 W at 1.87 Å, 1 Sn at 2.07 Å, 2 Li at 2.07–2.38 Å
O ×1; neighbours 1 Mn at 1.81 Å, 2 Li at 1.94–2.19 Å, 1 W at 2.04 Å
O ×1; neighbours 1 W at 1.86 Å, 2 Li at 2.02–2.41 Å, 1 Sn at 2.07 Å
O ×1; neighbours 1 W at 1.93 Å, 2 Li at 1.96–2.21 Å, 1 Sn at 1.99 Å
O ×1; neighbours 1 W at 1.82 Å, 2 Li at 1.98–2.30 Å, 1 Mn at 2.03 Å
Volume 197.2 Å³ per formula unit, formation energy -1010 kcal/mol

Li2Mn3TeO8
Space group C2/m (No. 12), 28 atoms in the conventional cell
Cell: a = 10.422 Å, b = 5.963 Å, c = 6.209 Å, β = 125.83 °
Li ×4; neighbours 4 O at 2.00–2.08 Å
Mn ×4; neighbours 6 O at 1.90–2.22 Å
Mn ×2; neighbours 6 O at 2.11–2.18 Å
Te ×2; neighbours 6 O at 1.91–1.94 Å
O ×4; neighbours 3 Mn at 1.90–2.11 Å, 1 Li at 2.00 Å
O ×8; neighbours 1 Te at 1.94 Å, 2 Mn at 2.01–2.18 Å, 1 Li at 2.04 Å
O ×4; neighbours 1 Te at 1.91 Å, 1 Li at 2.08 Å, 2 Mn at 2.22 Å
Volume 156.4 Å³ per formula unit, formation energy -620 kcal/mol

Li4MnTe3O12
Space group P2 (No. 3), 20 atoms in the conventional cell
Cell: a = 4.904 Å, b = 8.735 Å, c = 5.040 Å, β = 94.25 °
Li ×1; neighbours 4 O at 1.93–2.07 Å
Li ×1; neighbours 4 O at 1.90–2.16 Å
Li ×1; neighbours 6 O at 1.94–2.29 Å
Li ×1; neighbours 4 O at 1.94–2.18 Å
Mn ×1; neighbours 6 O at 1.88–1.94 Å
Te ×1; neighbours 6 O at 2.03–2.41 Å
Te ×1; neighbours 6 O at 1.90–1.94 Å
Te ×1; neighbours 6 O at 1.88–1.97 Å
O ×2; neighbours 1 Te at 1.90 Å, 1 Mn at 1.94 Å, 2 Li at 2.18–2.29 Å
O ×2; neighbours 1 Li at 1.93 Å, 2 Te at 1.94–2.05 Å
O ×2; neighbours 1 Li at 1.90 Å, 1 Mn at 1.93 Å, 1 Te at 1.93 Å
O ×2; neighbours 2 Te at 1.93–2.03 Å, 1 Li at 1.94 Å
O ×2; neighbours 1 Mn at 1.88 Å, 2 Li at 1.94–2.20 Å, 1 Te at 1.97 Å
O ×2; neighbours 2 Te at 1.88–2.41 Å, 2 Li at 2.07–2.16 Å
Volume 215.3 Å³ per formula unit, formation energy -754 kcal/mol

LiMn2TeO6
Space group P1 (No. 1), 20 atoms in the conventional cell
Cell: a = 5.017 Å, b = 5.095 Å, c = 8.575 Å, α = 89.50 °, β = 87.25 °, γ = 87.43 °
Li ×1; neighbours 4 O at 1.83–2.20 Å
Li ×1; neighbours 4 O at 1.84–2.10 Å
Mn ×1; neighbours 6 O at 1.91–2.21 Å
Mn ×1; neighbours 6 O at 2.05–2.46 Å
Mn ×1; neighbours 5 O at 2.05–2.27 Å
Mn ×1; neighbours 6 O at 1.91–2.23 Å
Te ×1; neighbours 6 O at 1.88–1.96 Å
Te ×1; neighbours 6 O at 1.87–1.97 Å
O ×1; neighbours 1 Li at 1.84 Å, 2 Mn at 1.91–2.33 Å, 1 Te at 1.96 Å
O ×1; neighbours 1 Te at 1.92 Å, 2 Mn at 1.93–2.18 Å
O ×1; neighbours 2 Mn at 1.91–2.07 Å, 1 Te at 1.96 Å
O ×1; neighbours 1 Te at 1.94 Å, 2 Mn at 1.94–2.09 Å
O ×1; neighbours 1 Li at 1.83 Å, 1 Te at 1.88 Å, 2 Mn at 2.23–2.25 Å
O ×1; neighbours 1 Te at 1.93 Å, 2 Mn at 1.96–2.27 Å, 1 Li at 1.97 Å
O ×1; neighbours 2 Li at 1.90–2.10 Å, 1 Te at 1.93 Å, 1 Mn at 1.97 Å
O ×1; neighbours 2 Mn at 1.95–2.05 Å, 1 Te at 1.96 Å
O ×1; neighbours 2 Li at 1.95–2.20 Å, 2 Mn at 1.96–2.46 Å, 1 Te at 1.97 Å
O ×1; neighbours 1 Te at 1.87 Å, 2 Mn at 2.10–2.20 Å
O ×1; neighbours 1 Li at 1.89 Å, 1 Te at 1.89 Å, 2 Mn at 2.22 Å
O ×1; neighbours 1 Te at 1.88 Å, 2 Mn at 2.05–2.21 Å
Volume 109.4 Å³ per formula unit, formation energy -423 kcal/mol